# Reactions of solids, 0 K (computed)

3 K2S + 2 ScCl3 ⟶ 6 KCl + Sc2S3
Formation energies (kcal/mol): K2S -86.7; ScCl3 -227.3; KCl -104.4; Sc2S3 -255.4.
ΔE = 6×(-104.4) + 1×(-255.4) − 3×(-86.7) − 2×(-227.3) ≈ -167 ± 9 kcal/mol

3 ZnCl2 + Nd2S3 ⟶ 3 ZnS + 2 NdCl3
Formation energies (kcal/mol): ZnCl2 -100.39; Nd2S3 -279.20; ZnS -48.27; NdCl3 -248.00.
ΔE = 3×(-48.27) + 2×(-248.00) − 3×(-100.39) − 1×(-279.20) ≈ -60 ± 7 kcal/mol

3 BeBr2 + 2 AlN ⟶ Be3N2 + 2 AlBr3
Formation energies (kcal/mol): BeBr2 -85; AlN -75; Be3N2 -144; AlBr3 -119.
ΔE = 1×(-144) + 2×(-119) − 3×(-85) − 2×(-75) = 23 ± 10 kcal/mol

Na2O + BeI2 ⟶ 2 NaI + BeO
Formation energies (kcal/mol): Na2O -99; BeI2 -50; NaI -69; BeO -146.
ΔE = 2×(-69) + 1×(-146) − 1×(-99) − 1×(-50) = -135 ± 2 kcal/mol